# Crystal structures (computed, from a machine-learned potential, ±3 kJ/mol per atom)

### HgOsO3
Space group Pm-3m (No. 221), 5 atoms in the conventional cell
Cell: a = 3.894 Å
Hg ×1 at 0.5000 0.5000 0.5000; neighbours 12 O at 2.75 Å
Os ×1 at 0.0000 0.0000 0.0000; neighbours 6 O at 1.95 Å
O ×3 at 0.0000 0.0000 0.5000; neighbours 2 Os at 1.95 Å, 4 Hg at 2.75 Å
Volume 59.1 Å³ per formula unit, formation energy -250 kJ/mol

---

### Hg3P2O8
Space group P2_1/c (No. 14), 52 atoms in the conventional cell
Cell: a = 9.724 Å, b = 11.399 Å, c = 6.381 Å, β = 99.65 °
Hg ×4 at 0.3441 0.8323 0.5873; neighbours 5 O at 2.09–2.50 Å
Hg ×4 at 0.2999 0.1050 0.1755; neighbours 5 O at 2.04–2.78 Å
Hg ×4 at 0.9576 0.8797 0.3250; neighbours 5 O at 2.09–2.58 Å
P ×4 at 0.1019 0.6336 0.4035; neighbours 4 O at 1.51–1.56 Å
P ×4 at 0.3899 0.1001 0.6966; neighbours 4 O at 1.51–1.55 Å
O ×4 at 0.1364 0.5600 0.6020; neighbours 1 P at 1.51 Å, 2 Hg at 2.46–2.52 Å
O ×4 at 0.0842 0.5607 0.1955; neighbours 1 P at 1.55 Å, 2 Hg at 2.10–2.57 Å
O ×4 at 0.2175 0.7226 0.3734; neighbours 1 P at 1.55 Å, 2 Hg at 2.09–2.45 Å
O ×4 at 0.9654 0.7035 0.4147; neighbours 1 P at 1.56 Å, 2 Hg at 2.09–2.78 Å
O ×4 at 0.5057 0.1875 0.6844; neighbours 1 P at 1.51 Å, 2 Hg at 2.46–2.50 Å
O ×4 at 0.4496 0.5243 0.2511; neighbours 1 P at 1.55 Å, 2 Hg at 2.11–2.57 Å
O ×4 at 0.2814 0.4073 0.9890; neighbours 1 P at 1.55 Å, 1 Hg at 2.04 Å
O ×4 at 0.2986 0.3586 0.3604; neighbours 1 P at 1.55 Å, 2 Hg at 2.05–2.58 Å
Volume 174.3 Å³ per formula unit, formation energy -2057 kJ/mol

---

### HgP2O6
Space group Pbca (No. 61), 72 atoms in the conventional cell
Cell: a = 7.096 Å, b = 9.690 Å, c = 13.717 Å
Hg ×8 at 0.0485 0.9927 0.7953; neighbours 6 O at 2.18–2.48 Å
P ×8 at 0.5759 0.2998 0.5970; neighbours 4 O at 1.48–1.59 Å
P ×8 at 0.1805 0.2105 0.6040; neighbours 4 O at 1.48–1.60 Å
O ×8 at 0.1534 0.1351 0.5013; neighbours 2 P at 1.59 Å
O ×8 at 0.3531 0.3129 0.5862; neighbours 2 P at 1.59 Å
O ×8 at 0.6329 0.1527 0.6017; neighbours 1 P at 1.48 Å, 1 Hg at 2.18 Å
O ×8 at 0.6321 0.3978 0.6765; neighbours 1 P at 1.50 Å, 2 Hg at 2.27–2.48 Å
O ×8 at 0.5114 0.2952 0.8761; neighbours 1 P at 1.48 Å, 1 Hg at 2.25 Å
O ×8 at 0.7369 0.1013 0.8249; neighbours 1 P at 1.49 Å, 2 Hg at 2.37–2.48 Å
Volume 117.9 Å³ per formula unit, formation energy -1756 kJ/mol

---

# Crystal structures (±0.7 kcal/mol per atom)

### Hg2P2O7
Space group P-1 (No. 2), 22 atoms in the conventional cell
Cell: a = 6.707 Å, b = 6.794 Å, c = 6.976 Å, α = 78.89 °, β = 66.67 °, γ = 80.28 °
Hg ×2 at 0.1032 0.1716 0.2460; neighbours 6 O at 2.22–2.49 Å
Hg ×2 at 0.3000 0.3209 0.6306; neighbours 5 O at 2.11–2.52 Å
P ×2 at 0.2161 0.6582 0.2610; neighbours 4 O at 1.51–1.60 Å
P ×2 at 0.3622 0.8703 0.8272; neighbours 4 O at 1.50–1.60 Å
O ×2 at 0.2275 0.7596 0.7646; neighbours 1 P at 1.50 Å, 1 Hg at 2.22 Å
O ×2 at 0.0861 0.5152 0.2280; neighbours 1 P at 1.51 Å, 2 Hg at 2.30–2.52 Å
O ×2 at 0.2552 0.0833 0.8839; neighbours 1 P at 1.55 Å, 2 Hg at 2.11–2.47 Å
O ×2 at 0.3699 0.5562 0.3725; neighbours 1 P at 1.53 Å, 2 Hg at 2.12–2.49 Å
O ×2 at 0.6133 0.2495 0.9603; neighbours 2 P at 1.60 Å
O ×2 at 0.9371 0.1678 0.6356; neighbours 1 P at 1.52 Å, 2 Hg at 2.32–2.49 Å
O ×2 at 0.4044 0.1207 0.3295; neighbours 1 P at 1.52 Å, 2 Hg at 2.27–2.52 Å
Volume 142.5 Å³ per formula unit, formation energy -459 kcal/mol

### Hg2PO4
Space group P-1 (No. 2), 14 atoms in the conventional cell
Cell: a = 5.918 Å, b = 6.150 Å, c = 6.332 Å, α = 72.83 °, β = 72.24 °, γ = 76.37 °
Hg ×2 at 0.4067 0.1982 0.5353; neighbours 3 O at 2.16–2.75 Å, 1 Hg at 2.54 Å
Hg ×2 at 0.8720 0.7584 0.8293; neighbours 4 O at 2.04–2.61 Å
P ×2 at 0.7577 0.2993 0.7601; neighbours 4 O at 1.51–1.57 Å
O ×2 at 0.7716 0.4486 0.5142; neighbours 1 P at 1.55 Å, 1 Hg at 2.16 Å
O ×2 at 0.8342 0.4178 0.9073; neighbours 1 P at 1.55 Å, 2 Hg at 2.06–2.61 Å
O ×2 at 0.5101 0.2337 0.8676; neighbours 1 P at 1.51 Å, 2 Hg at 2.44–2.48 Å
O ×2 at 0.9556 0.0817 0.7384; neighbours 1 P at 1.57 Å, 2 Hg at 2.04–2.75 Å
Volume 103.5 Å³ per formula unit, formation energy -241 kcal/mol

### Hg3PO4
Space group P2_1/c (No. 14), 32 atoms in the conventional cell
Cell: a = 8.551 Å, b = 4.934 Å, c = 14.172 Å, β = 121.95 °
Hg ×4 at 0.0598 0.1569 0.8759; neighbours 3 O at 2.17–2.58 Å, 1 Hg at 2.54 Å
Hg ×4 at 0.7680 0.3506 0.4556; neighbours 3 O at 2.16–2.71 Å, 1 Hg at 2.54 Å
Hg ×4 at 0.5468 0.3639 0.0873; neighbours 3 O at 2.17–2.69 Å, 1 Hg at 2.54 Å
P ×4 at 0.2659 0.1272 0.7264; neighbours 4 O at 1.54–1.56 Å
O ×4 at 0.0882 0.4842 0.2176; neighbours 1 P at 1.56 Å, 2 Hg at 2.17–2.48 Å
O ×4 at 0.2626 0.0615 0.2300; neighbours 1 P at 1.54 Å, 3 Hg at 2.42–2.71 Å
O ×4 at 0.4348 0.4764 0.3357; neighbours 1 P at 1.54 Å, 2 Hg at 2.17–2.50 Å
O ×4 at 0.2754 0.0371 0.6256; neighbours 1 P at 1.54 Å, 2 Hg at 2.16–2.69 Å
Volume 126.8 Å³ per formula unit, formation energy -252 kcal/mol

### Hg9P4O16
Space group R3c (No. 161), 174 atoms in the conventional cell
Cell: a = 16.318 Å, c = 10.633 Å
Hg ×18 at 0.0583 0.8903 0.3473; neighbours 3 O at 2.13–2.56 Å, 1 Hg at 2.65 Å
Hg ×18 at 0.8127 0.0930 0.3709; neighbours 3 O at 2.19–2.47 Å, 2 Hg at 2.65 Å
Hg ×18 at 0.8729 0.4946 0.4762; neighbours 3 O at 2.25–2.46 Å, 1 Hg at 2.65 Å
P ×18 at 0.9026 0.3072 0.4782; neighbours 4 O at 1.53–1.56 Å
P ×6 at 0.0000 0.0000 0.0551; neighbours 4 O at 1.51–1.57 Å
O ×18 at 0.4266 0.7493 0.6648; neighbours 1 P at 1.57 Å, 2 Hg at 2.25–2.37 Å
O ×18 at 0.8260 0.2331 0.3881; neighbours 1 P at 1.56 Å, 2 Hg at 2.19–2.56 Å
O ×18 at 0.1923 0.9859 0.2657; neighbours 1 P at 1.53 Å, 1 Hg at 2.13 Å
O ×18 at 0.9517 0.4058 0.4137; neighbours 1 P at 1.55 Å, 2 Hg at 2.26–2.46 Å
O ×18 at 0.6340 0.9427 0.6739; neighbours 1 P at 1.54 Å, 2 Hg at 2.25–2.47 Å
O ×6 at 0.0000 0.0000 0.1967; neighbours 1 P at 1.51 Å
Volume 408.7 Å³ per formula unit, formation energy -996 kcal/mol

### Hg3PO4
Space group P2_1/c (No. 14), 32 atoms in the conventional cell
Cell: a = 7.849 Å, b = 8.086 Å, c = 9.902 Å, β = 119.09 °
Hg ×4 at 0.9408 0.2233 0.9322; neighbours 3 O at 2.31–2.39 Å, 1 Hg at 2.51 Å
Hg ×4 at 0.3689 0.3926 0.9684; neighbours 3 O at 2.16–2.69 Å, 1 Hg at 2.53 Å
Hg ×4 at 0.3502 0.9479 0.1142; neighbours 2 O at 2.11–2.68 Å, 1 Hg at 2.51 Å
P ×4 at 0.2031 0.0651 0.7471; neighbours 4 O at 1.52–1.56 Å
O ×4 at 0.7655 0.8144 0.3595; neighbours 1 P at 1.54 Å, 2 Hg at 2.34–2.48 Å
O ×4 at 0.9873 0.0305 0.3352; neighbours 1 P at 1.52 Å, 2 Hg at 2.31–2.69 Å
O ×4 at 0.7962 0.8326 0.1186; neighbours 1 P at 1.56 Å, 3 Hg at 2.16–2.68 Å
O ×4 at 0.3767 0.5581 0.3215; neighbours 1 P at 1.55 Å, 1 Hg at 2.11 Å
Volume 137.3 Å³ per formula unit, formation energy -251 kcal/mol

### Hg2PdP4O8
Space group Cc (No. 9), 60 atoms in the conventional cell
Cell: a = 11.753 Å, b = 11.427 Å, c = 9.340 Å, β = 127.88 °
Hg ×4 at 0.9916 0.7439 0.1116; neighbours 4 O at 2.01–2.78 Å
Hg ×4 at 0.4101 0.0357 0.7788; neighbours 5 O at 2.08–2.65 Å
P ×4 at 0.2426 0.5023 0.3516; neighbours 2 O at 1.49–1.58 Å, 1 Pd at 2.20 Å
P ×4 at 0.1204 0.8931 0.7416; neighbours 2 O at 1.48–1.59 Å, 1 Pd at 2.23 Å
P ×4 at 0.2698 0.2977 0.6515; neighbours 3 O at 1.56–1.71 Å, 1 Pd at 2.31 Å
P ×4 at 0.8752 0.7358 0.3285; neighbours 3 O at 1.55–1.69 Å, 1 Pd at 2.34 Å
Pd ×4 at 0.8850 0.1400 0.0346; neighbours 4 P at 2.20–2.34 Å
O ×4 at 0.9800 0.6317 0.3864; neighbours 1 P at 1.55 Å, 1 Hg at 2.08 Å
O ×4 at 0.2985 0.1835 0.7617; neighbours 1 P at 1.56 Å, 2 Hg at 2.08–2.68 Å
O ×4 at 0.2188 0.9509 0.9212; neighbours 1 P at 1.48 Å, 1 Hg at 2.65 Å
O ×4 at 0.3129 0.6068 0.3190; neighbours 2 P at 1.58–1.71 Å, 1 Hg at 2.78 Å
O ×4 at 0.0821 0.5116 0.2210; neighbours 1 P at 1.49 Å, 1 Hg at 2.45 Å
O ×4 at 0.2129 0.8304 0.6914; neighbours 2 P at 1.59–1.69 Å
O ×4 at 0.1012 0.3085 0.5180; neighbours 1 P at 1.57 Å, 2 Hg at 2.04–2.65 Å
O ×4 at 0.8735 0.8068 0.1830; neighbours 1 P at 1.57 Å, 1 Hg at 2.01 Å
Volume 247.5 Å³ per formula unit, formation energy -457 kcal/mol